# Relaxed crystal structures (computed, from a machine-learned potential, ±0.05 eV/atom)

### NdPdGa
Space group Pnma (No. 62), 12 atoms in the conventional cell
Cell: a = 7.048 Å, b = 4.506 Å, c = 7.627 Å
Nd ×4 at 0.0244 0.2500 0.3058
Ga ×4 at 0.1677 0.2500 0.9241
Pd ×4 at 0.2855 0.2500 0.5981
Volume 60.5 Å³ per formula unit, formation energy -0.931 eV/atom

---

### Li24Cr5Ti7O36
Space group P1 (No. 1), 72 atoms in the conventional cell
Cell: a = 4.991 Å, b = 9.616 Å, c = 13.194 Å, α = 97.14 °, β = 100.63 °, γ = 94.84 °
Li: neighbours 6 O at 1.99–2.27 Å
Ti: neighbours 6 O at 1.88–2.05 Å, 0 to 2 Ti at 2.88 Å
Cr: neighbours 6 O at 1.82–2.00 Å
O: neighbours 0 to 2 Ti at 1.88–2.05 Å, 0 to 2 Cr at 1.82–2.00 Å, 4 Li at 1.99–2.27 Å
Volume 613.8 Å³ per formula unit, formation energy -2.615 eV/atom

---

### MgTm2Ge2
Space group P4/mbm (No. 127), 10 atoms in the conventional cell
Cell: a = 7.132 Å, c = 4.156 Å
Tm ×4 at 0.8236 0.6764 0.5000
Mg ×2 at 0.5000 0.5000 0.0000
Ge ×4 at 0.1245 0.6245 0.0000
Volume 105.7 Å³ per formula unit, formation energy -0.841 eV/atom
Same arrangement of atoms: MgSm2Si2, MgSm2Ge2, Nd2CdGe2, MgY2Ga2

---

### Li3Co2O5
Space group P1 (No. 1), 20 atoms in the conventional cell
Cell: a = 4.846 Å, b = 4.920 Å, c = 7.404 Å, α = 83.86 °, β = 70.98 °, γ = 70.84 °
Li ×1 at 0.9051 0.4978 0.1922
Li ×1 at 0.4957 0.5018 0.9965
Li ×1 at 0.0993 0.5006 0.8101
Li ×1 at 0.6970 0.5032 0.6012
Li ×1 at 0.2994 0.4999 0.4004
Li ×1 at 0.0042 0.0014 0.9987
Co ×1 at 0.4006 0.9999 0.1977
Co ×1 at 0.6024 0.9996 0.8039
Co ×1 at 0.1988 0.0000 0.6022
Co ×1 at 0.8024 0.9992 0.3958
O ×1 at 0.1413 0.7770 0.2153
O ×1 at 0.7175 0.7735 0.9980
O ×1 at 0.3580 0.7760 0.7879
O ×1 at 0.9419 0.7809 0.6003
O ×1 at 0.5424 0.7807 0.3986
O ×1 at 0.6419 0.2224 0.2157
O ×1 at 0.2775 0.2309 0.0001
O ×1 at 0.8528 0.2223 0.7858
O ×1 at 0.4617 0.2148 0.6015
O ×1 at 0.0599 0.2178 0.3983
Volume 78.8 Å³ per formula unit, formation energy -1.734 eV/atom